## Crystal structures of GdAl (computed, from a machine-learned potential, ±0.3 kcal/mol)

1) Cmcm, 47.4 Å³ per formula unit, energy above the lowest 0.0 kcal/mol
   Gd: 8 Al at 3.06–3.39 Å, 7 Gd at 3.34–3.92 Å
   Al: 4 Al at 2.71–2.80 Å, 8 Gd at 3.38 Å
   Al: 2 Al at 2.71 Å, 8 Gd at 3.06–3.27 Å

2) Pm-3m, 47.0 Å³ per formula unit, energy above the lowest 1.0 kcal/mol
   Gd: 8 Al at 3.13 Å, 6 Gd at 3.61 Å
   Al: 8 Gd at 3.13 Å